# Relaxed crystal structures (calculated, ±0.05 eV per atom)

Li2CuGaF6
Space group Fm-3m (No. 225), 40 atoms in the conventional cell
Cell: a = 7.987 Å
Li ×8 at 0.2500 0.7500 0.7500
Ga ×4 at 0.5000 0.0000 0.5000
Cu ×4 at 0.0000 0.0000 0.5000
F ×24 at 0.5000 0.5000 0.2332
Volume 127.4 Å³ per formula unit, formation energy -24.16 eV per formula unit
Same arrangement of atoms: Na2AgInBr6, Na2CuLaCl6

Yb2Ni2Al
Space group Immm (No. 71), 10 atoms in the conventional cell
Cell: a = 4.072 Å, b = 5.352 Å, c = 8.450 Å
Yb ×4 at 0.0000 0.5000 0.8001
Al ×2 at 0.5000 0.5000 0.5000
Ni ×4 at 0.5000 0.7381 0.0000
Volume 92.1 Å³ per formula unit, formation energy -1.88 eV per formula unit

BeNd3CrS7
Space group P6_3 (No. 173), 24 atoms in the conventional cell
Cell: a = 9.788 Å, c = 5.940 Å
Nd ×6 at 0.2422 0.3905 0.7646
Be ×2 at 0.3333 0.6667 0.3510
Cr ×2 at 0.0000 0.0000 0.9610
S ×6 at 0.1372 0.2239 0.2064
S ×6 at 0.1042 0.5210 0.4808
S ×2 at 0.3333 0.6667 0.0006
Volume 246.4 Å³ per formula unit, formation energy -22.71 eV per formula unit
Same arrangement of atoms: La3AlVS7, NiNd3GaS7, CoSm3AlS7, Gd3AlVS7

---

# Crystal structures of Cu3Ga (±0.6 kcal/mol)

1) P6_3/mmc, 49.0 Å³ per formula unit, relative energy 0.0 kcal/mol
   Ga: 12 Cu at 2.59 Å
   Cu: 8 Cu at 2.57–2.61 Å, 4 Ga at 2.59 Å
2) I4/mmm, 49.0 Å³ per formula unit, relative energy 0.4 kcal/mol
   Ga: 12 Cu at 2.59 Å
   Cu: 8 Cu at 2.59 Å, 4 Ga at 2.59 Å
   Cu: 8 Cu at 2.59 Å, 4 Ga at 2.59 Å
3) Pm-3m, 49.1 Å³ per formula unit, relative energy 0.6 kcal/mol
   Ga: 12 Cu at 2.59 Å
   Cu: 4 Ga at 2.59 Å, 8 Cu at 2.59 Å

---

# Crystal structures of CuGaS2

A) P1, 69.3 Å³ per formula unit, energy above the lowest 15.8 kcal/mol
   Ga: 5 S at 2.35–2.44 Å
   Cu: 4 S at 2.24–2.40 Å
   S: 1 Cu at 2.25 Å, 3 Ga at 2.35–2.44 Å
   S: 3 Cu at 2.24–2.40 Å, 2 Ga at 2.40 Å

B) I-42d, 74.4 Å³ per formula unit, energy above the lowest 0.0 kcal/mol
   Ga: 4 S at 2.28 Å
   Cu: 4 S at 2.31 Å
   S: 2 Ga at 2.28 Å, 2 Cu at 2.31 Å

---

# Relaxed crystal structures (±0.05 eV/atom)

Lu2CuGa
Space group Fm-3m (No. 225), 16 atoms in the conventional cell
Cell: a = 6.864 Å
Lu ×8 at 0.7500 0.2500 0.2500
Ga ×4 at 0.0000 0.0000 0.5000
Cu ×4 at 0.5000 0.0000 0.5000
Volume 80.9 Å³ per formula unit, formation energy -0.467 eV/atom
Same arrangement of atoms: Sr2PtZn, Sc2MnSi, Dy2IrZn, BeCo2Ge

---

CuLuGaO4
Space group R3m (No. 160), 21 atoms in the conventional cell
Cell: a = 3.469 Å, c = 23.711 Å
Lu ×3 at 0.3333 0.6667 0.6697
Ga ×3 at 0.3333 0.6667 0.8787
Cu ×3 at 0.0000 0.0000 0.7883
O ×3 at 0.0000 0.0000 0.7079
O ×3 at 0.3333 0.6667 0.9571
O ×3 at 0.0000 0.0000 0.8749
O ×3 at 0.3333 0.6667 0.7993
Volume 82.4 Å³ per formula unit, formation energy -2.403 eV/atom
Same arrangement of atoms: CuYbGaO4, CuLuFeO4

---

Mg2Cu6Ga5
Space group Pm-3 (No. 200), 39 atoms in the conventional cell
Cell: a = 8.220 Å
Mg ×6 at 0.8188 0.0000 0.5000
Ga ×8 at 0.2822 0.7178 0.2822
Ga ×6 at 0.6635 0.5000 0.0000
Ga ×1 at 0.0000 0.0000 0.0000
Cu ×12 at 0.0000 0.8361 0.2581
Cu ×6 at 0.2754 0.5000 0.5000
Volume 185.1 Å³ per formula unit, formation energy -0.222 eV/atom
Same arrangement of atoms: Na2Au6In5

---

Mg14CuGa
Space group Amm2 (No. 38), 32 atoms in the conventional cell
Cell: a = 9.997 Å, b = 6.322 Å, c = 10.744 Å
Mg ×2 at 0.5000 0.5000 0.8353
Mg ×2 at 0.5000 0.0000 0.8355
Mg ×4 at 0.0000 0.2509 0.5981
Mg ×4 at 0.5000 0.2507 0.5814
Mg ×8 at 0.2280 0.2454 0.4117
Mg ×4 at 0.2459 0.5000 0.6671
Mg ×4 at 0.2494 0.0000 0.6660
Ga ×2 at 0.0000 0.0000 0.8339
Cu ×2 at 0.0000 0.5000 0.8234
Volume 339.5 Å³ per formula unit, formation energy 0.005 eV/atom

---

Mg6CuGa
Space group Amm2 (No. 38), 16 atoms in the conventional cell
Cell: a = 4.811 Å, b = 6.285 Å, c = 10.396 Å
Mg ×4 at 0.0000 0.2509 0.0872
Mg ×4 at 0.5000 0.2425 0.9110
Mg ×2 at 0.5000 0.5000 0.1704
Mg ×2 at 0.5000 0.5000 0.6677
Ga ×2 at 0.0000 0.5000 0.8351
Cu ×2 at 0.0000 0.5000 0.3308
Volume 157.2 Å³ per formula unit, formation energy 0.004 eV/atom

---

MgCu2Ga4O8
Space group C2 (No. 5), 30 atoms in the conventional cell
Cell: a = 10.248 Å, b = 5.997 Å, c = 6.570 Å, β = 127.71 °
Mg ×2 at 0.5000 0.4052 0.5000
Ga ×2 at 0.5000 0.9029 0.5000
Ga ×4 at 0.7449 0.1413 0.4912
Ga ×2 at 0.0000 0.3010 0.0000
Cu ×4 at 0.3704 0.2809 0.0073
O ×4 at 0.7360 0.8931 0.6818
O ×4 at 0.5144 0.1459 0.3178
O ×4 at 0.4906 0.6580 0.7180
O ×4 at 0.2772 0.8899 0.7359
Volume 159.7 Å³ per formula unit, formation energy -1.901 eV/atom

---

MgCu2Ga4O8
Space group P1 (No. 1), 15 atoms in the conventional cell
Cell: a = 6.199 Å, b = 6.203 Å, c = 6.247 Å, α = 111.03 °, β = 103.51 °, γ = 113.75 °
Mg ×1 at 0.7070 0.9810 0.7231
Ga ×1 at 0.0712 0.9818 0.0861
Ga ×1 at 0.2024 0.4812 0.7181
Ga ×1 at 0.1216 0.5722 0.2439
Ga ×1 at 0.6391 0.3928 0.5510
Cu ×1 at 0.4313 0.2309 0.9230
Cu ×1 at 0.6560 0.7488 0.2008
O ×1 at 0.3779 0.2988 0.6576
O ×1 at 0.3263 0.7051 0.5841
O ×1 at 0.3159 0.6685 0.0713
O ×1 at 0.8443 0.2516 0.6128
O ×1 at 0.4249 0.2122 0.2086
O ×1 at 0.8695 0.7643 0.7275
O ×1 at 0.9624 0.7613 0.2186
O ×1 at 0.9253 0.1997 0.0984
Volume 184.0 Å³ per formula unit, formation energy -1.901 eV/atom

---

MgCu2Ga4O8
Space group C2/m (No. 12), 30 atoms in the conventional cell
Cell: a = 10.010 Å, b = 6.051 Å, c = 6.008 Å, β = 121.72 °
Mg ×2 at 0.0000 0.0000 0.0000
Ga ×4 at 0.8668 0.0000 0.5437
Ga ×4 at 0.2500 0.2500 0.0000
Cu ×2 at 0.5000 0.0000 0.0000
Cu ×2 at 0.5000 0.0000 0.5000
O ×4 at 0.2671 0.0000 0.8085
O ×8 at 0.4860 0.2787 0.2452
O ×4 at 0.2318 0.0000 0.2321
Volume 154.8 Å³ per formula unit, formation energy -1.660 eV/atom